Relaxed crystal structures (computed, ±3 kJ/mol per atom)

### Na2MgLa2Ti3O10
Space group Imm2 (No. 44), 36 atoms in the conventional cell
Cell: a = 4.087 Å, b = 32.861 Å, c = 3.876 Å
Na ×4 at 0.0000 0.2197 0.3703; neighbours 4 O at 2.25–2.67 Å
La ×4 at 0.0000 0.1016 0.5154; neighbours 7 O at 2.36–3.34 Å
Mg ×2 at 0.5000 0.0000 0.5155; neighbours 4 O at 1.94–2.04 Å
Ti ×4 at 0.0000 0.3374 0.5163; neighbours 5 O at 1.74–2.11 Å
Ti ×2 at 0.0000 0.0000 0.0156; neighbours 6 O at 1.94–2.04 Å
O ×4 at 0.5000 0.3499 0.5172; neighbours 2 Ti at 2.08 Å, 2 La at 2.50 Å, 1 Na at 2.67 Å
O ×4 at 0.0000 0.3626 0.0157; neighbours 2 Ti at 2.11 Å, 2 La at 2.36 Å
O ×4 at 0.0000 0.2846 0.5543; neighbours 1 Ti at 1.74 Å, 3 Na at 2.25–2.39 Å
O ×2 at 0.5000 0.0000 0.0155; neighbours 2 Mg at 1.94 Å, 2 Ti at 2.04 Å
O ×4 at 0.0000 0.0601 0.0155; neighbours 1 Ti at 1.97 Å, 2 La at 2.37 Å
O ×2 at 0.0000 0.0000 0.5156; neighbours 2 Ti at 1.94 Å, 2 Mg at 2.04 Å, 2 La at 3.34 Å
Volume 260.3 Å³ per formula unit, formation energy -5094 kJ/mol

---

### NaMgLaWO6
Space group P4/nmm (No. 129), 20 atoms in the conventional cell, origin choice 2
Cell: a = 5.494 Å, c = 7.916 Å
Na ×2 at 0.7500 0.2500 0.5000; neighbours 12 O at 2.75–2.88 Å
La ×2 at 0.7500 0.2500 0.0000; neighbours 12 O at 2.67–2.75 Å
Mg ×2 at 0.7500 0.7500 0.2531; neighbours 6 O at 2.01–2.04 Å
W ×2 at 0.7500 0.7500 0.7381; neighbours 6 O at 1.82–2.04 Å
O ×8 at 0.9923 0.5077 0.7682; neighbours 1 W at 1.90 Å, 1 Mg at 2.01 Å, 2 La at 2.67 Å, 2 Na at 2.88 Å
O ×2 at 0.7500 0.7500 0.9958; neighbours 1 Mg at 2.04 Å, 1 W at 2.04 Å, 4 La at 2.75 Å
O ×2 at 0.7500 0.7500 0.5085; neighbours 1 W at 1.82 Å, 1 Mg at 2.02 Å, 4 Na at 2.75 Å
Volume 119.5 Å³ per formula unit, formation energy -2796 kJ/mol

---

Relaxed crystal structures (±0.05 eV/atom)

NaMgLaWO6
Space group P2_1/m (No. 11), 20 atoms in the conventional cell
Cell: a = 5.515 Å, b = 5.489 Å, c = 7.843 Å, β = 90.26 °
Na ×2 at 0.2643 0.7500 0.4990; neighbours 7 O at 2.39–2.79 Å
La ×2 at 0.2491 0.7500 0.0016; neighbours 12 O at 2.37–3.14 Å
Mg ×2 at 0.2457 0.2500 0.7456; neighbours 6 O at 2.04–2.08 Å
W ×2 at 0.2508 0.2500 0.2681; neighbours 6 O at 1.81–2.09 Å
O ×2 at 0.1695 0.2500 0.4910; neighbours 1 W at 1.81 Å, 1 Mg at 2.04 Å, 3 Na at 2.39–2.79 Å
O ×2 at 0.3208 0.2500 0.0063; neighbours 1 Mg at 2.08 Å, 1 W at 2.09 Å, 4 La at 2.37–3.14 Å
O ×4 at 0.4855 0.0053 0.2770; neighbours 1 W at 1.87 Å, 1 Mg at 2.05 Å, 2 Na at 2.55–2.60 Å, 2 La at 2.88–2.96 Å
O ×4 at 0.9920 0.9902 0.7998; neighbours 1 W at 1.95 Å, 1 Mg at 2.04 Å, 2 La at 2.50 Å
Volume 118.7 Å³ per formula unit, formation energy -2.923 eV/atom

NaMg4La5W4O24
Space group Cm (No. 8), 76 atoms in the conventional cell
Cell: a = 11.056 Å, b = 10.988 Å, c = 9.597 Å, β = 125.07 °
Na ×2 at 0.0091 0.0000 0.9991; neighbours 7 O at 2.53–2.92 Å
La ×4 at 0.5027 0.7497 0.5010; neighbours 12 O at 2.38–3.15 Å
La ×2 at 0.7542 0.5000 0.5027; neighbours 12 O at 2.38–3.12 Å
La ×2 at 0.0099 0.5000 0.9971; neighbours 12 O at 2.42–3.12 Å
La ×2 at 0.7508 0.0000 0.4938; neighbours 12 O at 2.40–3.16 Å
Mg ×4 at 0.8766 0.2489 0.7539; neighbours 6 O at 2.03–2.08 Å
Mg ×2 at 0.8733 0.5000 0.2433; neighbours 6 O at 2.04–2.09 Å
Mg ×2 at 0.8778 0.0000 0.2454; neighbours 6 O at 2.03–2.07 Å
W ×2 at 0.6290 0.5000 0.7653; neighbours 6 O at 1.83–2.06 Å
W ×4 at 0.6176 0.7464 0.2336; neighbours 6 O at 1.80–2.08 Å
W ×2 at 0.1376 0.5000 0.7637; neighbours 6 O at 1.80–2.07 Å
O ×4 at 0.7257 0.3816 0.7035; neighbours 1 W at 1.98 Å, 1 Mg at 2.05 Å, 3 La at 2.49–3.05 Å
O ×4 at 0.4750 0.7628 0.0091; neighbours 1 W at 1.80 Å, 1 Mg at 2.03 Å, 1 La at 2.65 Å, 1 Na at 2.92 Å
O ×4 at 0.7835 0.2488 0.4936; neighbours 1 W at 2.08 Å, 1 Mg at 2.08 Å, 4 La at 2.38–3.15 Å
O ×4 at 0.0114 0.3843 0.7712; neighbours 1 W at 1.92 Å, 1 Mg at 2.04 Å, 3 La at 2.52–2.94 Å
O ×4 at 0.0138 0.1197 0.7677; neighbours 1 W at 1.84 Å, 1 Mg at 2.03 Å, 1 Na at 2.61 Å, 2 La at 2.87 Å
O ×4 at 0.5289 0.6306 0.2985; neighbours 1 W at 1.92 Å, 1 Mg at 2.03 Å, 2 La at 2.49–2.55 Å
O ×4 at 0.2221 0.3794 0.7016; neighbours 1 W at 1.90 Å, 1 Mg at 2.04 Å, 2 La at 2.50–2.56 Å
O ×4 at 0.7296 0.6256 0.2292; neighbours 1 W at 1.83 Å, 1 Mg at 2.05 Å, 1 Na at 2.56 Å, 2 La at 2.84–2.96 Å
O ×2 at 0.9708 0.5000 0.5053; neighbours 1 W at 2.07 Å, 1 Mg at 2.09 Å, 4 La at 2.38–3.16 Å
O ×2 at 0.7868 0.5000 0.9895; neighbours 1 W at 1.83 Å, 1 Mg at 2.04 Å, 1 La at 2.42 Å
O ×4 at 0.0299 0.6284 0.2992; neighbours 1 W at 1.98 Å, 1 Mg at 2.05 Å, 3 La at 2.49–3.12 Å
O ×4 at 0.7268 0.1201 0.2300; neighbours 1 W at 1.91 Å, 1 Mg at 2.06 Å, 3 La at 2.52–3.00 Å
O ×2 at 0.9734 0.0000 0.5050; neighbours 1 W at 2.06 Å, 1 Mg at 2.07 Å, 4 La at 2.40–3.12 Å
O ×2 at 0.2759 0.5000 0.9896; neighbours 1 W at 1.80 Å, 1 Mg at 2.03 Å, 1 Na at 2.53 Å, 1 La at 2.98 Å
Volume 477.1 Å³ per formula unit, formation energy -3.048 eV/atom

NaMgLaWO6
Space group C2/m (No. 12), 40 atoms in the conventional cell
Cell: a = 7.734 Å, b = 7.835 Å, c = 7.840 Å, β = 90.14 °
Na ×4 at 0.0000 0.2481 0.0000; neighbours 10 O at 2.50–3.04 Å
La ×4 at 0.0000 0.7526 0.5000; neighbours 12 O at 2.47–3.06 Å
Mg ×4 at 0.2474 0.5000 0.2461; neighbours 6 O at 2.04–2.08 Å
W ×4 at 0.7484 0.5000 0.2335; neighbours 6 O at 1.81–2.08 Å
O ×4 at 0.8022 0.5000 0.0090; neighbours 1 W at 1.81 Å, 1 Mg at 2.04 Å, 4 Na at 2.50–3.04 Å
O ×4 at 0.0095 0.5000 0.6916; neighbours 1 W at 1.96 Å, 1 Mg at 2.05 Å, 2 La at 2.49 Å
O ×8 at 0.7518 0.7408 0.2681; neighbours 1 W at 1.91 Å, 1 Mg at 2.04 Å, 2 La at 2.64–2.67 Å, 2 Na at 2.85 Å
O ×4 at 0.5096 0.5000 0.2073; neighbours 1 W at 1.86 Å, 1 Mg at 2.05 Å, 2 Na at 2.53 Å, 2 La at 3.01 Å
O ×4 at 0.3023 0.5000 0.5057; neighbours 1 Mg at 2.08 Å, 1 W at 2.08 Å, 4 La at 2.47–3.06 Å
Volume 118.8 Å³ per formula unit, formation energy -2.922 eV/atom

Mg6LaNb
Space group Amm2 (No. 38), 16 atoms in the conventional cell
Cell: a = 5.064 Å, b = 6.428 Å, c = 11.511 Å
La ×2 at 0.5000 0.5000 0.3053; neighbours 2 Nb at 2.90 Å, 10 Mg at 3.10–3.50 Å, 2 La at 5.06 Å
Mg ×4 at 0.5000 0.7393 0.0720; neighbours 8 Mg at 3.01–3.44 Å, 2 La at 3.10–3.50 Å, 2 Nb at 3.23 Å
Mg ×2 at 0.5000 0.0000 0.3334; neighbours 10 Mg at 3.12–3.44 Å, 2 La at 3.23 Å
Mg ×4 at 0.0000 0.2447 0.4299; neighbours 8 Mg at 3.01–3.33 Å, 2 Nb at 3.28–3.31 Å, 2 La at 3.34 Å
Mg ×2 at 0.0000 0.0000 0.1748; neighbours 10 Mg at 3.12–3.33 Å, 2 Nb at 3.22 Å
Nb ×2 at 0.0000 0.5000 0.1831; neighbours 2 La at 2.90 Å, 10 Mg at 3.22–3.31 Å
Volume 187.3 Å³ per formula unit, formation energy 0.198 eV/atom

Mg14LaNb
Space group Amm2 (No. 38), 32 atoms in the conventional cell
Cell: a = 10.397 Å, b = 6.195 Å, c = 11.521 Å
La ×2 at 0.5000 0.5000 0.6801; neighbours 2 Nb at 3.10 Å, 14 Mg at 3.24–4.27 Å
Mg ×2 at 0.0000 0.5000 0.6666; neighbours 12 Mg at 3.10–3.31 Å
Mg ×2 at 0.0000 0.0000 0.6700; neighbours 12 Mg at 3.10–3.29 Å
Mg ×4 at 0.5000 0.7514 0.4274; neighbours 8 Mg at 3.08–3.34 Å, 2 Nb at 3.13–3.41 Å, 2 La at 3.24–3.30 Å
Mg ×4 at 0.0000 0.7464 0.4193; neighbours 12 Mg at 3.05–3.34 Å
Mg ×8 at 0.2482 0.7565 0.5792; neighbours 10 Mg at 3.02–3.37 Å, 1 Nb at 3.17 Å, 1 La at 3.28 Å
Mg ×4 at 0.2350 0.0000 0.3332; neighbours 11 Mg at 3.07–3.34 Å, 1 La at 3.27 Å
Mg ×4 at 0.2648 0.5000 0.3217; neighbours 1 Nb at 3.05 Å, 11 Mg at 3.12–3.37 Å, 2 La at 4.27 Å
Nb ×2 at 0.5000 0.0000 0.6640; neighbours 10 Mg at 3.05–3.41 Å, 2 La at 3.10 Å
Volume 371.0 Å³ per formula unit, formation energy 0.097 eV/atom

MgLa2NbO6
Space group P2_1/c (No. 14), 20 atoms in the conventional cell
Cell: a = 5.656 Å, b = 5.655 Å, c = 9.724 Å, β = 125.33 °
La ×4 at 0.7591 0.4459 0.7514; neighbours 10 O at 2.40–3.31 Å
Mg ×2 at 0.5000 0.0000 0.5000; neighbours 6 O at 2.06–2.09 Å
Nb ×2 at 0.0000 0.0000 0.0000; neighbours 6 O at 2.03–2.06 Å
O ×4 at 0.1532 0.7078 0.9479; neighbours 1 Nb at 2.06 Å, 1 Mg at 2.08 Å, 3 La at 2.43–2.81 Å
O ×4 at 0.2539 0.1973 0.9585; neighbours 1 Nb at 2.03 Å, 1 Mg at 2.09 Å, 3 La at 2.45–2.74 Å
O ×4 at 0.6623 0.0132 0.7515; neighbours 1 Nb at 2.04 Å, 1 Mg at 2.06 Å, 4 La at 2.40–3.31 Å
Volume 126.9 Å³ per formula unit, formation energy -3.369 eV/atom

MgLa2NbO6
Space group Fm-3m (No. 225), 40 atoms in the conventional cell
Cell: a = 7.917 Å
La ×8 at 0.2500 0.2500 0.7500; neighbours 12 O at 2.80 Å
Mg ×4 at 0.0000 0.0000 0.5000; neighbours 6 O at 1.97 Å
Nb ×4 at 0.0000 0.0000 0.0000; neighbours 6 O at 1.98 Å
O ×24 at 0.7494 0.5000 0.5000; neighbours 1 Mg at 1.97 Å, 1 Nb at 1.98 Å, 4 La at 2.80 Å
Volume 124.1 Å³ per formula unit, formation energy -3.235 eV/atom

Rb2MgLaNb2O8
Space group Pm (No. 6), 14 atoms in the conventional cell
Cell: a = 3.994 Å, b = 3.974 Å, c = 13.651 Å, β = 95.32 °
Rb ×1 at 0.2957 0.0000 0.4730; neighbours 6 O at 2.75–3.01 Å
Rb ×1 at 0.8527 0.5000 0.6451; neighbours 9 O at 2.72–3.51 Å
La ×1 at 0.9578 0.5000 0.9818; neighbours 12 O at 2.61–2.86 Å
Mg ×1 at 0.6506 0.5000 0.3151; neighbours 4 O at 1.84–2.53 Å
Nb ×1 at 0.5070 0.0000 0.1349; neighbours 6 O at 1.90–2.03 Å
Nb ×1 at 0.4101 0.0000 0.8276; neighbours 6 O at 1.81–2.15 Å
O ×1 at 0.8201 0.5000 0.4449; neighbours 1 Mg at 1.84 Å, 5 Rb at 2.72–2.94 Å
O ×1 at 0.5543 0.0000 0.2744; neighbours 1 Nb at 1.90 Å, 2 Mg at 2.09 Å, 1 Rb at 2.99 Å
O ×1 at 0.3684 0.0000 0.6946; neighbours 1 Nb at 1.81 Å, 5 Rb at 2.90–3.01 Å
O ×1 at 0.4615 0.0000 0.9861; neighbours 2 Nb at 2.02–2.15 Å, 4 La at 2.81 Å
O ×1 at 0.5115 0.5000 0.1305; neighbours 2 Nb at 1.99 Å, 1 Mg at 2.53 Å, 2 La at 2.82–2.86 Å
O ×1 at 0.9996 0.0000 0.1078; neighbours 2 Nb at 2.03 Å, 2 La at 2.62 Å
O ×1 at 0.4196 0.5000 0.8576; neighbours 2 Nb at 2.03 Å, 2 La at 2.61 Å, 2 Rb at 3.51 Å
O ×1 at 0.9188 0.0000 0.8543; neighbours 2 Nb at 2.03 Å, 2 La at 2.64 Å, 2 Rb at 3.47 Å
Volume 215.7 Å³ per formula unit, formation energy -2.740 eV/atom